Relaxed crystal structures (calculated, ±0.03 eV/atom)

### Li4CrW3O12
Space group P2 (No. 3), 20 atoms in the conventional cell
Cell: a = 4.886 Å, b = 8.503 Å, c = 5.008 Å, β = 90.93 °
Li ×1; neighbours 6 O at 1.96–2.35 Å
Li ×1; neighbours 4 O at 1.87–2.25 Å
Li ×1; neighbours 6 O at 1.96–2.34 Å
Li ×1; neighbours 4 O at 1.87–2.18 Å
Cr ×1; neighbours 6 O at 1.94–2.02 Å
W ×1; neighbours 6 O at 1.88–2.08 Å
W ×1; neighbours 6 O at 1.82–2.11 Å
W ×1; neighbours 6 O at 1.89–1.99 Å
O ×2; neighbours 1 W at 1.82 Å, 1 Cr at 2.02 Å, 2 Li at 2.18–2.21 Å
O ×2; neighbours 2 W at 1.88–2.11 Å, 1 Li at 1.96 Å
O ×2; neighbours 2 Li at 1.87–2.35 Å, 1 W at 1.89 Å, 1 Cr at 1.97 Å
O ×2; neighbours 2 W at 1.89–2.08 Å, 1 Li at 1.96 Å
O ×2; neighbours 2 Li at 1.87–2.34 Å, 1 W at 1.89 Å, 1 Cr at 1.94 Å
O ×2; neighbours 2 W at 1.91–1.99 Å, 2 Li at 2.25–2.27 Å
Volume 208.0 Å³ per formula unit, formation energy -2.290 eV/atom

### LiCrW2O8
Space group C2/c (No. 15), 48 atoms in the conventional cell
Cell: a = 9.187 Å, b = 11.328 Å, c = 4.862 Å, β = 90.24 °
Li ×4; neighbours 6 O at 2.02–2.32 Å
Cr ×4; neighbours 6 O at 1.96–1.99 Å
W ×8; neighbours 6 O at 1.79–2.18 Å
O ×8; neighbours 2 W at 1.93–2.18 Å, 1 Cr at 1.97 Å
O ×8; neighbours 1 W at 1.79 Å, 1 Cr at 1.96 Å, 1 Li at 2.32 Å
O ×8; neighbours 2 W at 1.86–2.07 Å, 1 Li at 2.02 Å
O ×8; neighbours 1 W at 1.79 Å, 1 Cr at 1.99 Å, 1 Li at 2.12 Å
Volume 126.5 Å³ per formula unit, formation energy -2.321 eV/atom

### Li3Cr2P3S12
Space group P2_1/c (No. 14), 80 atoms in the conventional cell
Cell: a = 9.578 Å, b = 10.473 Å, c = 19.220 Å, β = 115.66 °
Li ×4; neighbours 4 S at 2.57–2.97 Å
Li ×4; neighbours 4 S at 2.54–2.62 Å
Li ×4; neighbours 4 S at 2.49–2.60 Å
Cr ×4; neighbours 6 S at 2.38–2.45 Å
Cr ×4; neighbours 6 S at 2.35–2.48 Å
P ×4; neighbours 4 S at 2.02–2.06 Å
P ×4; neighbours 4 S at 2.01–2.08 Å
P ×4; neighbours 4 S at 1.99–2.09 Å
S ×4; neighbours 1 P at 2.05 Å, 1 Cr at 2.38 Å, 1 Li at 2.57 Å
S ×4; neighbours 1 P at 2.02 Å, 1 Cr at 2.38 Å
S ×4; neighbours 1 P at 2.03 Å, 1 Cr at 2.42 Å, 1 Li at 2.63 Å
S ×4; neighbours 1 P at 2.06 Å, 1 Cr at 2.40 Å, 1 Li at 2.56 Å
S ×4; neighbours 1 P at 2.01 Å, 3 Li at 2.54–2.60 Å
S ×4; neighbours 1 P at 2.04 Å, 1 Cr at 2.41 Å, 1 Li at 2.60 Å
S ×4; neighbours 1 P at 2.02 Å, 1 Cr at 2.35 Å
S ×4; neighbours 1 P at 2.06 Å, 1 Cr at 2.44 Å, 2 Li at 2.55–2.97 Å
S ×4; neighbours 1 P at 2.08 Å, 2 Cr at 2.45–2.48 Å
S ×4; neighbours 1 P at 1.99 Å, 2 Li at 2.49–2.62 Å
S ×4; neighbours 1 P at 2.09 Å, 2 Cr at 2.44 Å
S ×4; neighbours 1 P at 2.04 Å, 1 Cr at 2.40 Å, 1 Li at 2.60 Å
Volume 434.4 Å³ per formula unit, formation energy -0.764 eV/atom

---

Relaxed crystal structures (±1.2 kcal/mol per atom)

### LiCrRh2
Space group C2/m (No. 12), 8 atoms in the conventional cell
Cell: a = 8.399 Å, b = 2.692 Å, c = 4.708 Å, β = 99.54 °
Li ×2; neighbours 6 Rh at 2.54–2.62 Å, 2 Li at 2.69 Å, 4 Cr at 2.71 Å
Cr ×2; neighbours 6 Rh at 2.59 Å, 2 Cr at 2.69 Å, 4 Li at 2.71 Å
Rh ×4; neighbours 3 Li at 2.54–2.62 Å, 3 Cr at 2.59 Å, 6 Rh at 2.68–2.75 Å
Volume 52.5 Å³ per formula unit, formation energy 2 kcal/mol

### LiCrRh2
Space group Fm-3m (No. 225), 16 atoms in the conventional cell
Cell: a = 5.844 Å
Li ×4; neighbours 8 Rh at 2.53 Å, 6 Cr at 2.92 Å
Cr ×4; neighbours 8 Rh at 2.53 Å, 6 Li at 2.92 Å
Rh ×8; neighbours 4 Cr at 2.53 Å, 4 Li at 2.53 Å, 6 Rh at 2.92 Å
Volume 49.9 Å³ per formula unit, formation energy -9 kcal/mol
Same arrangement of atoms: Lu2IrNi, ZrPt2Zn, CrMn2Co, Mn2NiGa

### LiCr2S4
Space group Pm (No. 6), 7 atoms in the conventional cell
Cell: a = 5.801 Å, b = 3.392 Å, c = 5.977 Å, β = 90.01 °
Li ×1; neighbours 6 S at 2.51–2.59 Å
Cr ×1; neighbours 6 S at 2.35–2.38 Å
Cr ×1; neighbours 6 S at 2.36–2.39 Å
S ×1; neighbours 3 Cr at 2.36 Å, 1 Li at 2.59 Å
S ×1; neighbours 3 Cr at 2.38 Å, 2 Li at 2.52 Å
S ×1; neighbours 3 Cr at 2.35–2.37 Å, 2 Li at 2.56 Å
S ×1; neighbours 3 Cr at 2.37–2.39 Å, 1 Li at 2.51 Å
Volume 117.6 Å³ per formula unit, formation energy -153 kcal/mol

### LiCr2S4
Space group Imm2 (No. 44), 28 atoms in the conventional cell
Cell: a = 6.817 Å, b = 6.940 Å, c = 9.796 Å
Li ×4; neighbours 6 S at 2.48–2.55 Å
Cr ×4; neighbours 6 S at 2.34–2.41 Å
Cr ×4; neighbours 6 S at 2.36–2.40 Å
S ×4; neighbours 3 Cr at 2.36–2.41 Å, 1 Li at 2.49 Å
S ×4; neighbours 3 Cr at 2.39 Å, 2 Li at 2.48 Å
S ×4; neighbours 3 Cr at 2.38 Å, 2 Li at 2.49 Å
S ×4; neighbours 3 Cr at 2.34–2.40 Å, 1 Li at 2.55 Å
Volume 115.9 Å³ per formula unit, formation energy -151 kcal/mol

### Li6CrS4
Space group P4_2/nmc (No. 137), 22 atoms in the conventional cell
Cell: a = 8.096 Å, c = 5.596 Å
Li ×8; neighbours 4 S at 2.47–2.51 Å
Li ×4; neighbours 4 S at 2.37–2.40 Å
Cr ×2; neighbours 4 S at 2.41 Å
S ×8; neighbours 6 Li at 2.37–2.51 Å, 1 Cr at 2.41 Å
Volume 183.4 Å³ per formula unit, formation energy -340 kcal/mol
Same arrangement of atoms: Li6CoO4, Li6FeS4, Li6ZnO4, Li6MnS4

### LiCr2S4
Space group I4_1/amd (No. 141), 28 atoms in the conventional cell
Cell: a = 7.001 Å, c = 9.869 Å
Li ×4; neighbours 4 S at 2.31 Å
Cr ×8; neighbours 6 S at 2.38 Å
S ×16; neighbours 1 Li at 2.31 Å, 3 Cr at 2.38 Å
Volume 120.9 Å³ per formula unit, formation energy -151 kcal/mol
Same arrangement of atoms: FeV2O4, Cr2VO4, Cr2FeO4

### Li3Cr4S8
Space group R3m (No. 160), 45 atoms in the conventional cell
Cell: a = 6.863 Å, c = 19.323 Å
Li ×9; neighbours 4 S at 2.34–2.45 Å
Cr ×3; neighbours 6 S at 2.38 Å
Cr ×9; neighbours 6 S at 2.35–2.47 Å
S ×3; neighbours 3 Li at 2.45 Å, 3 Cr at 2.47 Å
S ×9; neighbours 3 Cr at 2.39 Å, 2 Li at 2.45 Å
S ×9; neighbours 1 Li at 2.34 Å, 3 Cr at 2.38 Å
S ×3; neighbours 3 Cr at 2.35 Å
Volume 262.7 Å³ per formula unit, formation energy -364 kcal/mol
Same arrangement of atoms: Li3Co4S8, Li3V4S8

### LiCr2S4
Space group P-1 (No. 2), 7 atoms in the conventional cell
Cell: a = 3.411 Å, b = 5.788 Å, c = 6.719 Å, α = 112.90 °, β = 104.60 °, γ = 91.68 °
Li ×1; neighbours 6 S at 2.53–2.57 Å
Cr ×2; neighbours 6 S at 2.32–2.42 Å
S ×2; neighbours 3 Cr at 2.32–2.37 Å, 1 Li at 2.55 Å
S ×2; neighbours 3 Cr at 2.38–2.42 Å, 2 Li at 2.53–2.57 Å
Volume 117.0 Å³ per formula unit, formation energy -155 kcal/mol